# Relaxed crystal structure (computed, ±1.2 kcal/mol per atom)

Ce4IrCd
Space group F-43m (No. 216), 96 atoms in the conventional cell
Cell: a = 13.946 Å
Ce ×16; neighbours 3 Ir at 2.90 Å, 3 Cd at 3.51 Å, 9 Ce at 3.54–3.89 Å
Ce ×24; neighbours 2 Ir at 2.87 Å, 2 Cd at 3.56 Å, 10 Ce at 3.68–3.77 Å
Ce ×24; neighbours 2 Cd at 3.39 Å, 10 Ce at 3.54–3.73 Å, 2 Ir at 3.54 Å
Cd ×16; neighbours 3 Cd at 3.10 Å, 9 Ce at 3.39–3.56 Å
Ir ×16; neighbours 9 Ce at 2.87–3.54 Å
Volume 169.5 Å³ per formula unit, formation energy -58 kcal/mol